Crystal structures of N4Cl (calculated, ±0.8 kcal/mol)

A) P2_1, 115.7 Å³ per formula unit, relative energy 0.0 kcal/mol
   N: 1 N at 1.09 Å
   Cl: 1 Cl at 1.99 Å

B) P2_12_12_1, 68.8 Å³ per formula unit, relative energy 151.0 kcal/mol
   N: 1 to 3 N at 1.27–1.38 Å, 0 to 1 Cl at 1.70 Å
   Cl: 1 N at 1.70 Å